Li2FeCPO7 polymorphs (calculated, ±1.9 kcal/mol)

a) P2_1/c, 129.8 Å³ per formula unit, energy above the lowest 4.4 kcal/mol; a = 8.222 Å, b = 6.349 Å, c = 10.003 Å, β = 96.0 °
   Li: 4 to 5 O at 1.90–2.25 Å
   Fe: 6 O at 1.95–2.12 Å
   P: 4 O at 1.52–1.54 Å
   C: 3 O at 1.25–1.30 Å
   O: 0 to 1 C at 1.25–1.30 Å, 1 to 2 Li at 1.90–2.25 Å, 0 to 1 Fe at 1.95–2.12 Å, 0 to 1 P at 1.52–1.54 Å
b) P1, 129.3 Å³ per formula unit, energy above the lowest 2.8 kcal/mol; a = 6.339 Å, b = 8.226 Å, c = 9.979 Å, α = 96.1 °, β = 90.9 °, γ = 91.5 °
   Li: 3 to 5 O at 1.89–2.31 Å
   Fe: 6 O at 1.91–2.12 Å
   P: 4 O at 1.51–1.55 Å
   C: 3 O at 1.25–1.30 Å
   O: 0 to 1 C at 1.25–1.30 Å, 0 to 2 Li at 1.89–2.31 Å, 0 to 1 Fe at 1.91–2.12 Å, 0 to 1 P at 1.51–1.55 Å
c) P-1, 127.4 Å³ per formula unit, energy above the lowest 0.0 kcal/mol; a = 4.936 Å, b = 6.229 Å, c = 8.376 Å, α = 96.0 °, β = 92.7 °, γ = 94.5 °
   Li: 4 to 5 O at 1.91–2.28 Å
   Fe: 6 O at 1.95–2.07 Å
   P: 4 O at 1.52–1.54 Å
   C: 3 O at 1.25–1.32 Å
   O: 0 to 1 C at 1.25–1.32 Å, 0 to 1 Fe at 1.95–2.07 Å, 1 to 2 Li at 1.91–2.28 Å, 0 to 1 P at 1.52–1.54 Å
d) P-1, 127.8 Å³ per formula unit, energy above the lowest 1.2 kcal/mol; a = 4.949 Å, b = 8.310 Å, c = 12.564 Å, α = 94.8 °, β = 93.9 °, γ = 95.4 °
   Li: 3 to 5 O at 1.90–2.47 Å
   Fe: 6 O at 1.91–2.14 Å
   P: 4 O at 1.51–1.55 Å
   C: 3 O at 1.25–1.33 Å
   O: 0 to 1 C at 1.25–1.33 Å, 0 to 2 Li at 1.90–2.47 Å, 0 to 1 Fe at 1.91–2.14 Å, 0 to 1 P at 1.51–1.55 Å
e) P1, 128.1 Å³ per formula unit, energy above the lowest 1.7 kcal/mol; a = 4.961 Å, b = 8.342 Å, c = 12.549 Å, α = 96.7 °, β = 93.9 °, γ = 94.8 °
   Li: 4 O at 1.87–2.16 Å
   Fe: 6 O at 1.92–2.13 Å
   P: 4 O at 1.52–1.55 Å
   C: 3 O at 1.25–1.33 Å
   O: 0 to 1 C at 1.25–1.33 Å, 0 to 1 Fe at 1.92–2.13 Å, 0 to 1 P at 1.52–1.55 Å, 0 to 2 Li at 1.87–2.16 Å
f) P2_1/m, 130.7 Å³ per formula unit, energy above the lowest 4.6 kcal/mol; a = 4.952 Å, b = 6.308 Å, c = 8.384 Å, β = 93.6 °
   Li: 5 O at 1.97–2.26 Å
   Fe: 6 O at 1.93–2.14 Å
   P: 4 O at 1.52–1.54 Å
   C: 3 O at 1.25–1.31 Å
   O: 0 to 1 C at 1.25–1.31 Å, 0 to 2 Li at 1.97–2.26 Å, 0 to 1 Fe at 1.93–2.14 Å, 0 to 1 P at 1.52–1.54 Å
g) P1, 129.3 Å³ per formula unit, energy above the lowest 2.7 kcal/mol; a = 6.338 Å, b = 9.145 Å, c = 9.988 Å, α = 63.3 °, β = 89.3 °, γ = 88.4 °
   Li: 3 to 5 O at 1.89–2.26 Å
   Fe: 6 O at 1.91–2.12 Å
   P: 4 O at 1.51–1.55 Å
   C: 3 O at 1.25–1.30 Å
   O: 0 to 1 C at 1.25–1.30 Å, 0 to 2 Li at 1.89–2.26 Å, 0 to 1 Fe at 1.91–2.12 Å, 0 to 1 P at 1.51–1.55 Å
h) P1, 128.0 Å³ per formula unit, energy above the lowest 3.3 kcal/mol; a = 4.942 Å, b = 6.291 Å, c = 8.350 Å, α = 96.5 °, β = 95.9 °, γ = 93.1 °
   Li: 4 O at 1.89–2.16 Å
   Fe: 6 O at 1.93–2.13 Å
   P: 4 O at 1.52–1.55 Å
   C: 3 O at 1.24–1.32 Å
   O: 0 to 1 C at 1.24–1.32 Å, 0 to 2 Li at 1.89–2.16 Å, 0 to 1 Fe at 1.93–2.13 Å, 0 to 1 P at 1.52–1.55 Å

---

Fe4C polymorphs (±7 meV/atom)

a) P-43m, 56.9 Å³ per formula unit, relative energy 417 meV/atom; a = 3.846 Å
   Fe (0.269, 0.269, 0.269): 1 C at 1.79 Å, 12 Fe at 2.51–2.92 Å
   C (0.000, 0.000, 0.000): 4 Fe at 1.79 Å
b) P2_1/m, 49.6 Å³ per formula unit, relative energy 0 meV/atom; a = 5.945 Å, b = 2.696 Å, c = 6.294 Å, β = 100.7 °
   Fe (0.107, 0.750, 0.677): 2 C at 2.05 Å, 12 Fe at 2.49–2.71 Å
   Fe (0.829, 0.750, 0.971): 3 C at 1.99–2.25 Å, 11 Fe at 2.41–2.70 Å
   Fe (0.318, 0.250, 0.433): 2 C at 1.99 Å, 11 Fe at 2.45–2.70 Å
   Fe (0.484, 0.250, 0.820): 1 C at 2.43 Å, 12 Fe at 2.45–2.70 Å
   C (0.873, 0.250, 0.750): 8 Fe at 1.99–2.43 Å
c) Cm, 50.7 Å³ per formula unit, relative energy 45 meV/atom; a = 8.131 Å, b = 2.626 Å, c = 5.900 Å, β = 126.3 °
   Fe (0.201, 0.000, 0.630): 2 C at 1.93 Å, 11 Fe at 2.42–2.65 Å
   Fe (0.840, 0.000, 0.425): 1 C at 2.38 Å, 11 Fe at 2.42–2.66 Å
   Fe (0.954, 0.500, 0.168): 2 C at 2.01 Å, 11 Fe at 2.48–2.66 Å
   Fe (0.102, 0.500, 0.902): 3 C at 2.01–2.55 Å, 11 Fe at 2.48–2.66 Å
   C (0.403, 0.500, 0.875): 8 Fe at 1.93–2.55 Å

---

Na3Li3Fe2C2P2O14 polymorphs (±17 kJ/mol)

A) P1, 282.4 Å³ per formula unit, energy above the lowest 17.7 kJ/mol; a = 6.584 Å, b = 8.591 Å, c = 9.987 Å, α = 91.2 °, β = 90.3 °, γ = 90.7 °
   Na: 6 to 7 O at 2.21–2.90 Å
   Li: 3 to 4 O at 1.93–2.30 Å
   Fe: 5 to 6 O at 2.04–2.23 Å
   P: 4 O at 1.53–1.55 Å
   C: 3 O at 1.28 Å
   O: 0 to 1 C at 1.28 Å, 0 to 2 Li at 1.93–2.30 Å, 0 to 3 Na at 2.21–2.90 Å, 0 to 1 Fe at 2.04–2.23 Å, 0 to 1 P at 1.53–1.55 Å
B) P1, 280.8 Å³ per formula unit, energy above the lowest 8.9 kJ/mol; a = 6.514 Å, b = 8.548 Å, c = 10.110 Å, α = 94.0 °, β = 90.1 °, γ = 90.1 °
   Na: 5 to 7 O at 2.17–2.99 Å
   Li: 4 to 5 O at 1.93–2.46 Å
   Fe: 6 O at 2.05–2.42 Å
   P: 4 O at 1.52–1.55 Å
   C: 3 O at 1.28–1.29 Å
   O: 0 to 1 C at 1.28–1.29 Å, 0 to 2 Li at 1.93–2.46 Å, 0 to 3 Na at 2.17–2.99 Å, 0 to 1 Fe at 2.05–2.42 Å, 0 to 1 P at 1.52–1.55 Å
C) P1, 281.5 Å³ per formula unit, energy above the lowest 0.0 kJ/mol; a = 5.051 Å, b = 6.536 Å, c = 8.562 Å, α = 89.2 °, β = 84.7 °, γ = 89.6 °
   Na: 6 to 7 O at 2.24–3.04 Å
   Li: 4 to 5 O at 1.91–2.23 Å
   Fe: 6 O at 2.07–2.39 Å
   P: 4 O at 1.52–1.55 Å
   C: 3 O at 1.27–1.29 Å
   O: 0 to 1 C at 1.27–1.29 Å, 0 to 2 Li at 1.91–2.23 Å, 0 to 2 Na at 2.24–3.04 Å, 0 to 1 Fe at 2.07–2.39 Å, 0 to 1 P at 1.52–1.55 Å